Reactions of solids, 0 K (computed)

3 ZnO + 2 AlI3 = 3 ZnI2 + Al2O3   -6.98 ± 0.2 eV
Li2O + Cs2Te = Li2Te + Cs2O   2.78 ± 0.18 eV
K2S + Cs2Te = K2Te + Cs2S   0.14 ± 0.18 eV

* * *

Zn2E3O8 in P6_3mc (No. 186): E = Cr, Fe, Co and Ni (±0.03 eV/atom)

| compound | a (Å) | c (Å) | volume per formula unit (Å³) | formation energy (eV/atom) |
| --- | --- | --- | --- | --- |
| Zn2Cr3O8 | 5.758 | 9.356 | 134.3 | -1.942 |
| Zn2Fe3O8 | 5.700 | 9.233 | 129.9 | -1.425 |
| Zn2Co3O8 | 5.653 | 9.209 | 127.5 | -1.249 |
| Zn2Ni3O8 | 5.676 | 9.060 | 126.4 | -1.105 |

* * *

Mixtures of solids and their lowest-energy products at 0 K

ZnO + SnO2: no products of lower energy found

LaBr3 + LuBr3: no products of lower energy found

Sb2Te3 + Ho2Te3: no products of lower energy found

EuCl3 + FeCl3: no products of lower energy found

PdCl2 + NdCl3: no products of lower energy found

RuSe2 + 2 Pb ⟶ Ru + 2 PbSe
Formation energies (kcal/mol): RuSe2 -38.8; Pb 0.0; Ru 0.0; PbSe -23.4.
ΔE = 1×(0.0) + 2×(-23.4) − 1×(-38.8) − 2×(0.0) ≈ -8 ± 4 kcal/mol

3 RuO2 + 2 Re ⟶ 3 Ru + 2 ReO3
Formation energies (kcal/mol): RuO2 -74; Re 0; Ru 0; ReO3 -145.
ΔE = 3×(0) + 2×(-145) − 3×(-74) − 2×(0) = -68 ± 5 kcal/mol

WBr4 + NaBr: no products of lower energy found

* * *

Reactions of solids, 0 K

3 ZnO + 7 NiO ⟶ Zn3Ni7O10
Formation energies (eV): ZnO -3.6517; NiO -2.4595; Zn3Ni7O10 -27.6758.
ΔE = 1×(-27.6758) − 3×(-3.6517) − 7×(-2.4595) ≈ 0.50 ± 0.3 eV

CaO + CdO ⟶ CaCdO2
Formation energies (eV): CaO -6.5841; CdO -2.6617; CaCdO2 -9.2906.
ΔE = 1×(-9.2906) − 1×(-6.5841) − 1×(-2.6617) ≈ -0.04 ± 0.07 eV

2 CsCl + ThCl4 ⟶ Cs2ThCl6
Formation energies (eV): CsCl -4.60; ThCl4 -12.45; Cs2ThCl6 -22.43.
ΔE = 1×(-22.43) − 2×(-4.60) − 1×(-12.45) = -0.78 ± 0.07 eV

Al2Se3 + 7 Ag2Se ⟶ 2 Ag7AlSe5
Formation energies (eV): Al2Se3 -5.270; Ag2Se -0.429; Ag7AlSe5 -3.791.
ΔE = 2×(-3.791) − 1×(-5.270) − 7×(-0.429) ≈ 0.69 ± 0.8 eV

3 CuF2 + 4 LiF ⟶ Li4Cu3F10
Formation energies (eV): CuF2 -5.598; LiF -6.424; Li4Cu3F10 -42.062.
ΔE = 1×(-42.062) − 3×(-5.598) − 4×(-6.424) ≈ 0.43 ± 0.12 eV

Li2O + 5 Al2O3 ⟶ 2 LiAl5O8
Formation energies (eV): Li2O -6.229; Al2O3 -17.463; LiAl5O8 -47.681.
ΔE = 2×(-47.681) − 1×(-6.229) − 5×(-17.463) ≈ -1.82 ± 0.5 eV

Ta2O5 + 3 La2O3 ⟶ 2 La3TaO7
Formation energies (eV): Ta2O5 -21.48; La2O3 -18.57; La3TaO7 -40.36.
ΔE = 2×(-40.36) − 1×(-21.48) − 3×(-18.57) = -3.53 ± 0.4 eV

2 SnS2 + 3 EuS ⟶ Eu3Sn2S7
Formation energies (eV): SnS2 -1.545; EuS -4.955; Eu3Sn2S7 -18.185.
ΔE = 1×(-18.185) − 2×(-1.545) − 3×(-4.955) ≈ -0.23 ± 0.3 eV

Cr2S3 + NiS ⟶ NiCr2S4
Formation energies (eV): Cr2S3 -4.59; NiS -0.95; NiCr2S4 -5.53.
ΔE = 1×(-5.53) − 1×(-4.59) − 1×(-0.95) = 0.01 ± 0.16 eV

3 BiF3 + TlF ⟶ TlBi3F10
Formation energies (eV): BiF3 -9.476; TlF -3.378; TlBi3F10 -32.055.
ΔE = 1×(-32.055) − 3×(-9.476) − 1×(-3.378) ≈ -0.25 ± 0.1 eV

* * *

ZnMO3 in R3c (No. 161): M = Ge, Sn and Pb (±3 kJ/mol per atom)

- ZnGeO3: a 4.992 Å, c 12.976 Å, volume per formula unit 46.7 Å³, M–O distance 1.86 Å, energy of formation −907 kJ/mol
- ZnSnO3: a 5.242 Å, c 13.926 Å, volume per formula unit 55.2 Å³, M–O distance 2.03 Å, energy of formation −918 kJ/mol
- ZnPbO3: a 5.398 Å, c 14.213 Å, volume per formula unit 59.8 Å³, M–O distance 2.11 Å, energy of formation −620 kJ/mol

* * *

Reactions of solids, 0 K

3 ZnO + 2 YF3 -> 3 ZnF2 + Y2O3
Formation energies (kJ/mol): ZnO -352.3; YF3 -1734.3; ZnF2 -772.5; Y2O3 -1923.9.
ΔE = 3×(-772.5) + 1×(-1923.9) − 3×(-352.3) − 2×(-1734.3) ≈ 284 ± 20 kJ/mol

GaI3 + NdN -> GaN + NdI3
Formation energies (kJ/mol): GaI3 -225; NdN -305; GaN -132; NdI3 -594.
ΔE = 1×(-132) + 1×(-594) − 1×(-225) − 1×(-305) = -196 ± 20 kJ/mol

2 Na2Te + HfBr4 -> 4 NaBr + HfTe2
Formation energies (kJ/mol): Na2Te -321.5; HfBr4 -708.7; NaBr -355.1; HfTe2 -286.6.
ΔE = 4×(-355.1) + 1×(-286.6) − 2×(-321.5) − 1×(-708.7) ≈ -355 ± 30 kJ/mol

3 Ag2O + 2 GaF3 -> 6 AgF + Ga2O3
Formation energies (kJ/mol): Ag2O -34.8; GaF3 -1135.1; AgF -204.1; Ga2O3 -1098.8.
ΔE = 6×(-204.1) + 1×(-1098.8) − 3×(-34.8) − 2×(-1135.1) ≈ 51 ± 30 kJ/mol

2 Cs2O + ZrBr4 -> 4 CsBr + ZrO2
Formation energies (kJ/mol): Cs2O -339; ZrBr4 -697; CsBr -400; ZrO2 -1100.
ΔE = 4×(-400) + 1×(-1100) − 2×(-339) − 1×(-697) = -1325 ± 18 kJ/mol

3 BeF2 + Y2Se3 -> 3 BeSe + 2 YF3
Formation energies (kJ/mol): BeF2 -1035.1; Y2Se3 -1059.7; BeSe -203.2; YF3 -1734.3.
ΔE = 3×(-203.2) + 2×(-1734.3) − 3×(-1035.1) − 1×(-1059.7) ≈ 87 ± 40 kJ/mol

* * *

ZnO + 2 K2O ⟶ K4ZnO3   -68 ± 13 kJ/mol
HgO + Gd2O3 ⟶ HgGd2O4   -30 ± 11 kJ/mol
3 CsCl + EuCl3 ⟶ Cs3EuCl6   17 ± 7 kJ/mol
NbCl5 + AlCl3 ⟶ AlNbCl8   12 ± 7 kJ/mol
2 Li2O + TeO3 ⟶ Li4TeO5   -338 ± 30 kJ/mol
Na2O + IrO2 ⟶ Na2IrO3   -124 ± 10 kJ/mol
3 MgO + CuO ⟶ Mg3CuO4   30 ± 13 kJ/mol
2 SrBr2 + RbBr ⟶ RbSr2Br5   -22 ± 6 kJ/mol

* * *

Relaxed crystal structure (±0.05 eV per atom)

Zn3P
Space group Pm-3m (No. 221), 4 atoms in the conventional cell
Cell: a = 3.937 Å
Zn ×3 at 0.5000 0.0000 0.0000
P ×1 at 0.5000 0.5000 0.5000
Volume 61.0 Å³ per formula unit, formation energy 0.63 eV per formula unit

* * *

### ZnP2
Space group P2_1/c (No. 14), 24 atoms in the conventional cell
Cell: a = 8.833 Å, b = 7.275 Å, c = 7.542 Å, β = 102.33 °
Zn ×4 at 0.3933 0.4036 0.2252; neighbours 4 P at 2.35–2.43 Å
Zn ×4 at 0.0810 0.7532 0.3941; neighbours 4 P at 2.33–2.39 Å
P ×4 at 0.0785 0.2432 0.3956; neighbours 2 P at 2.18 Å, 2 Zn at 2.33 Å
P ×4 at 0.2428 0.0156 0.4278; neighbours 2 P at 2.18–2.21 Å, 2 Zn at 2.37–2.42 Å
P ×4 at 0.3742 0.4272 0.7159; neighbours 2 P at 2.21 Å, 2 Zn at 2.35–2.41 Å
P ×4 at 0.2349 0.0197 0.9410; neighbours 2 P at 2.19–2.21 Å, 2 Zn at 2.39–2.43 Å
Volume 59.2 Å³ per formula unit, formation energy -0.88 eV per formula unit

* * *

Relaxed crystal structures (±0.07 eV/atom)

Zn2P2O7
Space group Pbcm (No. 57), 88 atoms in the conventional cell
Cell: a = 4.933 Å, b = 13.267 Å, c = 16.408 Å
Zn ×8 at 0.1804 0.7561 0.6566; neighbours 5 O at 1.94–2.09 Å
Zn ×8 at 0.4093 0.5448 0.9135; neighbours 5 O at 1.90–2.20 Å
P ×4 at 0.6758 0.8526 0.2500; neighbours 4 O at 1.52–1.59 Å
P ×8 at 0.9217 0.8565 0.9971; neighbours 4 O at 1.50–1.61 Å
P ×4 at 0.5381 0.4408 0.7500; neighbours 4 O at 1.50–1.62 Å
O ×8 at 0.4846 0.1661 0.6721; neighbours 1 P at 1.52 Å, 2 Zn at 2.06–2.20 Å
O ×8 at 0.6223 0.9497 0.8272; neighbours 1 P at 1.50 Å, 1 Zn at 1.90 Å
O ×8 at 0.6985 0.9351 0.0027; neighbours 1 P at 1.52 Å, 2 Zn at 2.00–2.13 Å
O ×4 at 0.7670 0.7500 0.5000; neighbours 2 P at 1.61 Å
O ×4 at 0.9417 0.7951 0.2500; neighbours 1 P at 1.52 Å, 2 Zn at 2.05 Å
O ×8 at 0.9154 0.1383 0.0797; neighbours 1 P at 1.50 Å, 1 Zn at 1.94 Å
O ×4 at 0.2419 0.0319 0.7500; neighbours 2 P at 1.59–1.62 Å
O ×8 at 0.0996 0.8596 0.0735; neighbours 1 P at 1.53 Å, 2 Zn at 2.00–2.09 Å
O ×4 at 0.7076 0.3453 0.7500; neighbours 1 P at 1.52 Å, 2 Zn at 2.01 Å
Volume 134.2 Å³ per formula unit, formation energy -2.359 eV/atom

Ca3AlSb3
Space group Pnma (No. 62), 28 atoms in the conventional cell
Cell: a = 12.807 Å, b = 4.475 Å, c = 14.200 Å
Ca ×4 at 0.5592 0.7500 0.8895; neighbours 6 Sb at 3.15–3.43 Å, 5 Ca at 3.63–4.14 Å
Ca ×4 at 0.3487 0.7500 0.4947; neighbours 6 Sb at 3.15–3.36 Å, 4 Ca at 4.05–4.17 Å
Ca ×4 at 0.7285 0.2500 0.2202; neighbours 6 Sb at 3.10–3.90 Å, 2 Al at 3.23 Å, 5 Ca at 3.63–4.17 Å
Al ×4 at 0.5673 0.7500 0.2967; neighbours 4 Sb at 2.69–2.73 Å, 2 Ca at 3.23 Å
Sb ×4 at 0.7561 0.7500 0.3804; neighbours 1 Al at 2.69 Å, 6 Ca at 3.15–3.26 Å
Sb ×4 at 0.6135 0.7500 0.1102; neighbours 1 Al at 2.71 Å, 6 Ca at 3.10–3.36 Å
Sb ×4 at 0.5393 0.7500 0.6490; neighbours 2 Al at 2.73 Å, 6 Ca at 3.14–3.90 Å
Volume 203.5 Å³ per formula unit, formation energy -0.972 eV/atom

U2Fe3Ge
Space group P6_3/mmc (No. 194), 12 atoms in the conventional cell
Cell: a = 5.171 Å, c = 7.887 Å
U ×4 at 0.3333 0.6667 0.4216; neighbours 4 U at 2.71–3.23 Å, 9 Fe at 2.92–2.97 Å, 3 Ge at 3.05 Å
Fe ×6 at 0.6570 0.8285 0.7500; neighbours 2 Ge at 2.50 Å, 4 Fe at 2.51–2.66 Å, 6 U at 2.92–2.97 Å
Ge ×2 at 0.0000 0.0000 0.5000; neighbours 6 Fe at 2.50 Å, 6 U at 3.05 Å
Volume 91.3 Å³ per formula unit, formation energy -0.275 eV/atom
Same arrangement of atoms: Ca2MgAg3, Mo2Co3Si, U2Cu3Al, Mn2Co3Ge

NiBrO
Space group P4/mmm (No. 123), 3 atoms in the conventional cell
Cell: a = 2.813 Å, c = 5.605 Å
Ni ×1 at 0.5000 0.5000 0.5000; neighbours 4 O at 1.99 Å, 2 Br at 2.80 Å
Br ×1 at 0.5000 0.5000 0.0000; neighbours 2 Ni at 2.80 Å, 4 Br at 2.81 Å
O ×1 at 0.0000 0.0000 0.5000; neighbours 4 Ni at 1.99 Å
Volume 44.3 Å³ per formula unit, formation energy -0.452 eV/atom